# Lowest-energy products of mixtures of solids, 0 K (calculated, from a machine-learned potential)

3 TaF5 + 5 La -> 3 Ta + 5 LaF3   -682 ± 10 kcal/mol
VCl5 + EuCl2 -> EuCl3 + VCl4   -24 ± 1.5 kcal/mol
PrI3 + SnI4: no products of lower energy found
MgF2 + ScF3: no products of lower energy found
SnCl4 + BaCl2: no products of lower energy found
GaN + CrN: no products of lower energy found
CrI3 + In -> CrI2 + InI   -10 ± 2 kcal/mol
Yb2S3 + 2 La -> Yb + 2 LaS + YbS   -94 ± 6 kcal/mol

# Bond lengths by coordination number

Ta(V)–F: neighbours 6; average length, median 1.90 Å; average length, middle 80% 1.90–1.95 Å; crystals 7; example TaF5. W(V)–F: neighbours 6; average length, median 1.91 Å; average length, middle 80% 1.88–1.92 Å; crystals 6; example LiWF6. Au(V)–F: neighbours 6; average length, median 1.89 Å; average length, middle 80% 1.89–1.93 Å; crystals 8; example SrAu2F12.

# Lowest-energy products of mixtures of solids, 0 K

TaF5 + PbF4: no products of lower energy found
TmBr3 + InBr3: no products of lower energy found
Al2Te3 + 2 Pr -> 2 Al + Pr2Te3   -557 ± 30 kJ/mol
ErF3 + EuF3: no products of lower energy found
Nb2O5 + PuO2: no products of lower energy found
13 B2O3 + 26 Tm -> 3 B6O + 2 TmB4 + 12 Tm2O3   -8141 ± 80 kJ/mol
2 ScF3 + 3 Cs -> Sc + Cs3ScF6   -136 ± 20 kJ/mol
Ca3N2 + PmN: no products of lower energy found
CO2 + Tb2O3: no products of lower energy found
GeI2 + 2 Hg -> Ge + Hg2I2   -26 ± 10 kJ/mol

TaF5 + IrF3: no products of lower energy found
GaI3 + CrI3: no products of lower energy found
3 TiSe2 + 4 Lu = 3 Ti + 2 Lu2Se3   -978 ± 50 kJ/mol
3 GeI4 + 4 Bi = 3 Ge + 4 BiI3   -133 ± 40 kJ/mol
MgI2 + ThI4: no products of lower energy found
Er2S3 + 2 Y = Er + ErS + 2 YS   -162 ± 20 kJ/mol
BCl3 + SbCl3: no products of lower energy found
HgS + 2 Li = Hg + Li2S   -399 ± 13 kJ/mol

# Bond lengths by coordination number

| bond | neighbours | average length, median (Å) | average length, middle 80% (Å) | crystals | example |
| --- | --- | --- | --- | --- | --- |
| Ta–F | 6 | 1.98 | 1.90–2.09 | 53 | Hg2TaF6 |
| Ta–F | 7 | 1.95 | 1.95–1.97 | 9 | PbTaF7 |

# Solid-state reactions, energies at 0 K

TaF5 + CaF2 ⟶ CaTaF7   −14 ± 1.5 kcal/mol
7 B2O3 + 3 Li2O ⟶ 2 Li3B7O12   −168 ± 15 kcal/mol
KF + 3 BiF3 ⟶ KBi3F10   −9 ± 2 kcal/mol
P2O5 + 3 La2O3 ⟶ 2 La3PO7   −161 ± 8 kcal/mol
TiO2 + 2 SO3 ⟶ TiS2O8   −34 ± 6 kcal/mol
2 P2O5 + Cr2O3 ⟶ Cr2P4O13   −80 ± 7 kcal/mol
SrF2 + MgF2 ⟶ SrMgF4   3 ± 1 kcal/mol
SiS2 + Ag2S ⟶ Ag2SiS3   −5 ± 3 kcal/mol

# Lowest-energy products of mixtures of solids, 0 K

3 TaF5 + 5 Sm -> 3 Ta + 5 SmF3   -27.91 ± 0.5 eV
CsCl + CCl3: no products of lower energy found

TaF5 + Pb: no products of lower energy found

Ac2O3 + Ni: no products of lower energy found

3 PbF4 + 4 Dy -> 3 Pb + 4 DyF3
Formation energies (kcal/mol): PbF4 -215.6; Dy 0.0; Pb 0.0; DyF3 -406.2.
ΔE = 3×(0.0) + 4×(-406.2) − 3×(-215.6) − 4×(0.0) ≈ -978 ± 9 kcal/mol

PtTe2 + BaTe: no products of lower energy found

TlF + MoF6: no products of lower energy found

TbCl3 + HCl: no products of lower energy found

EuTe + PdTe: no products of lower energy found

6 HF + 2 Sm -> 3 H2 + 2 SmF3
Formation energies (kcal/mol): HF -75.5; Sm 0.0; H2 0.0; SmF3 -404.6.
ΔE = 3×(0.0) + 2×(-404.6) − 6×(-75.5) − 2×(0.0) ≈ -356 ± 17 kcal/mol